# Relaxed crystal structures (computed, ±3 kJ/mol per atom)

### Li5Co2O2F5
Space group I4/mmm (No. 139), 28 atoms in the conventional cell
Cell: a = 2.896 Å, c = 28.537 Å
Li ×4 at 0.0000 0.0000 0.6375; neighbours 5 F at 1.97–2.05 Å, 1 O at 2.09 Å
Li ×4 at 0.0000 0.0000 0.9321; neighbours 6 F at 1.94–2.05 Å
Li ×2 at 0.0000 0.0000 0.5000; neighbours 6 F at 1.95–2.05 Å
Co ×4 at 0.5000 0.5000 0.7127; neighbours 5 O at 2.05–2.18 Å, 1 F at 2.19 Å
O ×4 at 0.0000 0.0000 0.7109; neighbours 5 Co at 2.05–2.18 Å, 1 Li at 2.09 Å
F ×4 at 0.5000 0.5000 0.6359; neighbours 5 Li at 1.94–2.05 Å, 1 Co at 2.19 Å
F ×4 at 0.5000 0.5000 0.9317; neighbours 6 Li at 1.95–2.05 Å
F ×2 at 0.5000 0.5000 0.5000; neighbours 6 Li at 1.94–2.05 Å
Volume 119.6 Å³ per formula unit, formation energy -3519 kJ/mol
Same arrangement of atoms: Li5Ni2O2F5

### Li2CoOF3
Space group P1 (No. 1), 14 atoms in the conventional cell
Cell: a = 5.094 Å, b = 5.453 Å, c = 5.653 Å, α = 61.83 °, β = 88.87 °, γ = 89.40 °
Li ×1 at 0.5118 0.6620 0.9650; neighbours 3 F at 1.86–2.11 Å, 1 O at 1.95 Å
Li ×1 at 0.0285 0.9320 0.6542; neighbours 5 F at 1.89–2.22 Å
Li ×1 at 0.4929 0.0634 0.3447; neighbours 4 F at 1.86–2.24 Å, 2 O at 2.02–2.43 Å
Li ×1 at 0.9719 0.3360 0.0598; neighbours 5 F at 1.86–2.31 Å
Co ×1 at 0.5021 0.3936 0.6213; neighbours 2 O at 1.78–1.97 Å, 4 F at 1.99–2.07 Å
Co ×1 at 0.0070 0.6380 0.3463; neighbours 2 O at 1.76–1.89 Å, 4 F at 1.97–2.19 Å
O ×1 at 0.6948 0.7005 0.4969; neighbours 2 Co at 1.78–1.89 Å, 1 Li at 2.02 Å
O ×1 at 0.3002 0.4948 0.2942; neighbours 2 Co at 1.76–1.97 Å, 2 Li at 1.95–2.43 Å
F ×1 at 0.6261 0.2742 0.9971; neighbours 3 Li at 1.86–2.11 Å, 1 Co at 2.02 Å
F ×1 at 0.1408 0.0023 0.2799; neighbours 3 Li at 1.86–2.04 Å, 1 Co at 1.97 Å
F ×1 at 0.1753 0.5134 0.7412; neighbours 2 Li at 1.89–2.22 Å, 2 Co at 2.00–2.19 Å
F ×1 at 0.8111 0.2492 0.4772; neighbours 3 Li at 1.89–2.31 Å, 2 Co at 2.07–2.14 Å
F ×1 at 0.3737 0.0113 0.7284; neighbours 3 Li at 1.88–2.13 Å, 1 Co at 1.99 Å
F ×1 at 0.8638 0.7293 0.9938; neighbours 3 Li at 1.86–2.07 Å, 1 Co at 1.97 Å
Volume 69.2 Å³ per formula unit, formation energy -1633 kJ/mol